# Rb3ZCl6 (Fm-3m), Z = Pr, Eu, Ho, Er and Lu (computed, ±0.7 kcal/mol per atom)

- Rb3PrCl6: a 11.466 Å, volume per formula unit 376.8 Å³, formation energy -543 kcal/mol
- Rb3EuCl6: a 11.347 Å, volume per formula unit 365.2 Å³, formation energy -524 kcal/mol
- Rb3HoCl6: a 11.241 Å, volume per formula unit 355.1 Å³, formation energy -552 kcal/mol
- Rb3ErCl6: a 11.219 Å, volume per formula unit 353.0 Å³, formation energy -553 kcal/mol
- Rb3LuCl6: a 11.150 Å, volume per formula unit 346.6 Å³, formation energy -551 kcal/mol

---

# Lowest-energy products of mixtures of solids, 0 K

RbCl + AuCl3 -> RbAuCl4   −0.71 ± 0.04 eV
PF5 + SnF2: no products of lower energy found
CdS + Sb2S3: no products of lower energy found
EuTe + Al2Te3: no products of lower energy found
AsBr3 + Ga -> As + GaBr3   −1.94 ± 0.1 eV
TcF4 + 2 Sr -> Tc + 2 SrF2   −15.36 ± 0.14 eV
Bi2Te3 + 2 La -> 2 Bi + La2Te3   −8.28 ± 0.3 eV
Cr2Te3 + RuTe2: no products of lower energy found
CeI3 + InI3: no products of lower energy found
12 P2O5 + 40 Sm -> 15 SmP + 8 Sm3PO7 + SmPO4   −196.36 ± 0.8 eV

---

# Rb3Mn2Cl7 polymorphs (±7 meV/atom)

1) I4/mmm, 326.8 Å³ per formula unit, energy above the lowest 0 meV/atom; a = 5.015 Å, c = 25.993 Å
   Rb (0.500, 0.500, 0.682): 9 Cl at 3.23–3.56 Å
   Rb (0.500, 0.500, 0.500): 12 Cl at 3.51–3.55 Å
   Mn (0.500, 0.500, 0.902): 6 Cl at 2.49–2.55 Å
   Cl (0.000, 0.500, 0.905): 2 Mn at 2.51 Å, 4 Rb at 3.38–3.51 Å
   Cl (0.000, 0.000, 0.694): 1 Mn at 2.49 Å, 5 Rb at 3.23–3.56 Å
   Cl (0.500, 0.500, 0.000): 2 Mn at 2.55 Å, 4 Rb at 3.55 Å
2) I4/mmm, 381.1 Å³ per formula unit, energy above the lowest 147 meV/atom; a = 4.810 Å, c = 32.946 Å
   Rb (0.000, 0.000, 0.192): 9 Cl at 3.27–3.44 Å
   Rb (0.000, 0.000, 0.500): 4 Cl at 3.40 Å
   Mn (0.000, 0.000, 0.365): 5 Cl at 2.43–2.44 Å
   Cl (0.500, 0.500, 0.208): 1 Mn at 2.43 Å, 5 Rb at 3.27–3.44 Å
   Cl (0.000, 0.500, 0.122): 2 Mn at 2.44 Å, 2 Rb at 3.35 Å
   Cl (0.000, 0.000, 0.000): 4 Rb at 3.40 Å

---

# RbSrCl3 polymorphs

1) Pm-3m, 175.2 Å³ per formula unit, relative energy 66 meV/atom
   Rb: 12 Cl at 3.96 Å
   Sr: 6 Cl at 2.80 Å
   Cl: 2 Sr at 2.80 Å, 4 Rb at 3.96 Å

2) Cm, 178.2 Å³ per formula unit, relative energy 56 meV/atom
   Rb: 7 Cl at 3.39–4.03 Å
   Sr: 6 Cl at 2.80–2.86 Å
   Cl: 2 Sr at 2.81 Å, 2 Rb at 3.39–3.51 Å
   Cl: 2 Sr at 2.80–2.86 Å, 3 Rb at 3.60–4.03 Å

3) Pnma, 162.1 Å³ per formula unit, relative energy 0 meV/atom
   Rb: 8 Cl at 3.23–3.86 Å
   Sr: 6 Cl at 2.85 Å
   Cl: 2 Sr at 2.86 Å, 3 Rb at 3.26–3.86 Å
   Cl: 2 Sr at 2.85 Å, 2 Rb at 3.23–3.27 Å

4) P4/mbm, 164.8 Å³ per formula unit, relative energy 19 meV/atom
   Rb: 8 Cl at 3.37–3.81 Å
   Sr: 6 Cl at 2.83 Å
   Cl: 2 Sr at 2.83 Å, 4 Rb at 3.81 Å
   Cl: 2 Sr at 2.83 Å, 2 Rb at 3.37 Å

---

# RbMgCl3 polymorphs (±3 kJ/mol)

a) P6_3/mmc, 125.2 Å³ per formula unit, relative energy 0.1 kJ/mol; a = 7.021 Å, c = 11.734 Å
   Rb (0.000, 0.000, 0.000): 12 Cl at 3.51–3.61 Å
   Rb (0.333, 0.667, 0.750): 12 Cl at 3.51–3.57 Å
   Mg (0.333, 0.667, 0.118): 6 Cl at 2.46–2.49 Å
   Cl (0.500, 0.000, 0.000): 2 Mg at 2.46 Å, 4 Rb at 3.51–3.57 Å
   Cl (0.173, 0.346, 0.250): 2 Mg at 2.49 Å, 4 Rb at 3.51–3.61 Å
b) P6_3/mmc, 124.1 Å³ per formula unit, relative energy 0.0 kJ/mol; a = 7.024 Å, c = 17.423 Å
   Rb (0.333, 0.667, 0.088): 12 Cl at 3.51–3.59 Å
   Rb (0.000, 0.000, 0.750): 12 Cl at 3.51–3.56 Å
   Mg (0.667, 0.333, 0.161): 6 Cl at 2.45–2.49 Å
   Mg (0.000, 0.000, 0.000): 6 Cl at 2.47 Å
   Cl (0.166, 0.332, 0.918): 2 Mg at 2.45–2.47 Å, 4 Rb at 3.51–3.59 Å
   Cl (0.013, 0.507, 0.750): 2 Mg at 2.49 Å, 4 Rb at 3.51 Å

---

# Rb3ACl6 (Fm-3m), A = Al, Ga and In (±0.03 eV per atom)

| compound | a (Å) | volume per formula unit (Å³) | A–Cl distance (Å) | formation energy (eV per formula unit) |
| --- | --- | --- | --- | --- |
| Rb3AlCl6 | 10.617 | 299.2 | 2.31 | -21.05 |
| Rb3GaCl6 | 10.681 | 304.7 | 2.35 | -18.95 |
| Rb3InCl6 | 10.970 | 330.1 | 2.49 | -19.04 |